# Eu2O3 with oxides of group 14 (computed, from a machine-learned potential, ±4 kcal/mol)

| element | reaction | reaction energy per formula unit formed (kcal/mol) |
| --- | --- | --- |
| Si | 2 SiO2 + Eu2O3 = Eu2Si2O7 | -25 |
| Ge | 2 GeO2 + Eu2O3 = Eu2Ge2O7 | -23 |
| Sn | 2 SnO2 + Eu2O3 = Eu2Sn2O7 | -26 |
| Pb | 2 PbO2 + Eu2O3 = Pb2Eu2O7 | -22 |

# Rb2O with oxides of group 12 (±0.08 eV)

- Zn: reaction ZnO + Rb2O = Rb2ZnO2, reaction energy per formula unit formed -0.60 eV, change in volume 4.5 %
- Cd: reaction CdO + Rb2O = Rb2CdO2, reaction energy per formula unit formed -0.53 eV, change in volume 2.8 %
- Hg: reaction HgO + Rb2O = Rb2HgO2, reaction energy per formula unit formed -1.76 eV, change in volume 10.7 %

# Na2O with oxides of the 3d metals (±0.4 eV)

- Mn: reaction 2 MnO + 7 Na2O ⟶ Na14Mn2O9, reaction energy per formula unit formed -0.76 eV
- Co: reaction 2 CoO + 7 Na2O ⟶ Na14Co2O9, reaction energy per formula unit formed -0.98 eV
- Ni: reaction 2 NiO + 7 Na2O ⟶ Na14Ni2O9, reaction energy per formula unit formed 0.26 eV
- Cu: reaction 2 CuO + 7 Na2O ⟶ Na14Cu2O9, reaction energy per formula unit formed 0.23 eV

# ZnO with oxides of group 5 (±0.15 eV)

| element | reaction | energy per formula unit of product (eV) |
| --- | --- | --- |
| V | V2O5 + ZnO ⟶ ZnV2O6 | -0.24 |
| Nb | Nb2O5 + ZnO ⟶ ZnNb2O6 | -0.38 |
| Ta | Ta2O5 + ZnO ⟶ ZnTa2O6 | -0.30 |

# Average voltages against K, lowest structures at 0 K (±0.13 V)

composition without K: NiO2, NiO2, NiO2, Rb4Fe2O5, RuO2, RuO4, SbO2, SbO3
step: K4Ni3O6 to K3Ni2O4, K3Ni2O4 to K2NiO2, K2NiO2 to K3NiO2, Rb4Fe2O5 to Rb4K2Fe2O5, RuO2 to KRu4O8, KRuO4 to K2RuO4, SbO2 to KSbO2, KSbO3 to K3SbO3
K per unit of it: 1.33 to 1.5, 1.5 to 2, 2 to 3, 0 to 2, 0 to 0.25, 1 to 2, 0 to 1, 1 to 3
voltage against K metal (V): 1.88, 0.90, 0.45, 0.29, 2.08, 3.18, 2.09, 1.37

# Crystal structures (±0.03 eV/atom)

### Gd7Ti8O26
Space group P1 (No. 1), 41 atoms in the conventional cell
Cell: a = 7.154 Å, b = 7.209 Å, c = 10.192 Å, α = 89.57 °, β = 88.82 °, γ = 89.84 °
Gd ×1 at 0.2334 0.7502 0.7558; neighbours 8 O at 2.13–2.69 Å
Gd ×1 at 0.4956 0.4779 0.4923; neighbours 8 O at 2.21–2.94 Å
Gd ×1 at 0.4636 0.0022 0.0224; neighbours 7 O at 2.16–2.70 Å
Gd ×1 at 0.7750 0.2523 0.2296; neighbours 8 O at 2.18–2.75 Å
Gd ×1 at 0.0045 0.5001 0.4878; neighbours 8 O at 2.23–2.61 Å
Gd ×1 at 0.7446 0.7640 0.2539; neighbours 7 O at 2.14–2.71 Å
Gd ×1 at 0.2415 0.2405 0.7538; neighbours 8 O at 2.13–2.63 Å
Ti ×1 at 0.4982 0.0149 0.5108; neighbours 6 O at 1.87–2.08 Å
Ti ×1 at 0.7500 0.7152 0.7357; neighbours 5 O at 1.82–1.98 Å
Ti ×1 at 0.9939 0.4712 0.9767; neighbours 5 O at 1.78–1.99 Å
Ti ×1 at 0.2560 0.2575 0.2501; neighbours 6 O at 1.91–2.00 Å
Ti ×1 at 0.2764 0.7596 0.2744; neighbours 5 O at 1.80–1.96 Å
Ti ×1 at 0.5046 0.5043 0.9974; neighbours 6 O at 1.91–2.01 Å
Ti ×1 at 0.7419 0.2665 0.7516; neighbours 5 O at 1.90–2.03 Å
Ti ×1 at 0.9891 0.0130 0.5001; neighbours 6 O at 1.86–2.23 Å
O ×1 at 0.5568 0.8209 0.6385; neighbours 2 Ti at 1.87–1.95 Å, 2 Gd at 2.63–2.94 Å
O ×1 at 0.7502 0.4947 0.3658; neighbours 4 Gd at 2.21–2.24 Å
O ×1 at 0.9481 0.7991 0.6225; neighbours 2 Ti at 1.91–1.99 Å, 2 Gd at 2.50–2.59 Å
O ×1 at 0.0360 0.7851 0.3566; neighbours 2 Ti at 1.91–2.23 Å, 2 Gd at 2.36–2.45 Å
O ×1 at 0.0654 0.3555 0.1372; neighbours 2 Ti at 1.91–1.93 Å, 1 Gd at 2.38 Å
O ×1 at 0.2605 0.5036 0.3383; neighbours 2 Ti at 1.96–2.00 Å, 2 Gd at 2.33–2.36 Å
O ×1 at 0.2507 0.4962 0.9163; neighbours 2 Ti at 1.93–2.01 Å, 2 Gd at 2.45–2.49 Å
O ×1 at 0.2563 0.9946 0.8710; neighbours 3 Gd at 2.13–2.16 Å
O ×1 at 0.4252 0.6947 0.1257; neighbours 2 Ti at 1.89–1.98 Å, 2 Gd at 2.46–2.71 Å
O ×1 at 0.4561 0.3032 0.1278; neighbours 2 Ti at 1.91–1.99 Å, 2 Gd at 2.43–2.55 Å
O ×1 at 0.4677 0.7922 0.3839; neighbours 2 Ti at 1.80–2.08 Å, 2 Gd at 2.37–2.52 Å
O ×1 at 0.5502 0.2813 0.8833; neighbours 2 Ti at 1.90–2.01 Å, 2 Gd at 2.52–2.61 Å
O ×1 at 0.5319 0.2088 0.6286; neighbours 2 Ti at 1.87–2.02 Å, 2 Gd at 2.39–2.43 Å
O ×1 at 0.5589 0.7029 0.8783; neighbours 2 Ti at 1.91–1.98 Å, 2 Gd at 2.69 Å
O ×1 at 0.7555 0.5141 0.0752; neighbours 2 Ti at 1.98 Å, 2 Gd at 2.45–2.57 Å
O ×1 at 0.7426 0.4966 0.6480; neighbours 2 Ti at 1.82–1.96 Å, 2 Gd at 2.40–2.46 Å
O ×1 at 0.7516 0.0014 0.4229; neighbours 2 Ti at 1.89–2.01 Å, 2 Gd at 2.44–2.67 Å
O ×1 at 0.9428 0.6776 0.8636; neighbours 2 Ti at 1.91–1.93 Å, 1 Gd at 2.39 Å
O ×1 at 0.9484 0.2787 0.8746; neighbours 2 Ti at 1.78–1.96 Å, 1 Gd at 2.43 Å
O ×1 at 0.9526 0.1975 0.6253; neighbours 2 Ti at 1.86–2.03 Å, 2 Gd at 2.49–2.61 Å
O ×1 at 0.0456 0.2073 0.3738; neighbours 2 Ti at 1.93–1.97 Å, 2 Gd at 2.43–2.47 Å
O ×1 at 0.2445 0.4997 0.6244; neighbours 4 Gd at 2.23–2.28 Å
O ×1 at 0.2466 0.9904 0.5672; neighbours 2 Ti at 1.89–1.98 Å, 2 Gd at 2.58–2.63 Å
O ×1 at 0.2587 0.0025 0.1971; neighbours 2 Ti at 1.92 Å, 1 Gd at 2.28 Å
O ×1 at 0.4543 0.2036 0.3788; neighbours 2 Ti at 1.94–1.99 Å, 2 Gd at 2.32–2.75 Å
O ×1 at 0.7349 0.9959 0.1214; neighbours 3 Gd at 2.14–2.21 Å
Volume 525.5 Å³ per formula unit, formation energy -3.502 eV/atom

---

### MgCo2Mn2O8
Space group C2/m (No. 12), 26 atoms in the conventional cell
Cell: a = 9.516 Å, b = 5.745 Å, c = 5.606 Å, β = 124.21 °
Mg ×2 at 0.0000 0.0000 0.5000; neighbours 6 O at 2.05–2.10 Å
Mn ×2 at 0.5000 0.0000 0.0000; neighbours 6 O at 1.90–1.92 Å, 2 Mn at 2.80 Å
Mn ×2 at 0.5000 0.0000 0.5000; neighbours 6 O at 1.89–1.90 Å, 2 Mn at 2.80 Å
Co ×4 at 0.2500 0.7500 0.0000; neighbours 6 O at 1.90 Å
O ×4 at 0.2592 0.0000 0.7878; neighbours 1 Mn at 1.90 Å, 2 Co at 1.90 Å, 1 Mg at 2.05 Å
O ×4 at 0.2619 0.0000 0.2360; neighbours 1 Mn at 1.89 Å, 2 Co at 1.91 Å
O ×8 at 0.4909 0.2263 0.2439; neighbours 2 Mn at 1.90–1.92 Å, 1 Co at 1.90 Å, 1 Mg at 2.10 Å
Volume 126.7 Å³ per formula unit, formation energy -1.773 eV/atom

# B2O3 with oxides of the alkaline earth metals (±0.18 eV)

element,reaction,energy per formula unit of product (eV)
Mg,3 MgO + B2O3 -> Mg3B2O6,-1.11
Ca,3 CaO + B2O3 -> Ca3B2O6,-2.59
Sr,3 SrO + B2O3 -> Sr3B2O6,-3.48
Ba,3 BaO + B2O3 -> Ba3B2O6,-3.86

# Dy2O3 with oxides of group 13 (±8 kJ/mol)

| element | reaction | energy per formula unit of product (kJ/mol) |
| --- | --- | --- |
| B | B2O3 + Dy2O3 = 2 DyBO3 | -70 |
| Al | Al2O3 + Dy2O3 = 2 DyAlO3 | -28 |
| Ga | Ga2O3 + Dy2O3 = 2 DyGaO3 | -18 |
| In | In2O3 + Dy2O3 = 2 DyInO3 | -6 |

# V2O5 with oxides of group 12 (±0.15 eV)

element,reaction,reaction energy per formula unit formed (eV)
Zn,ZnO + V2O5 → ZnV2O6,-0.24
Cd,CdO + V2O5 → CdV2O6,-0.74
Hg,HgO + V2O5 → HgV2O6,-0.43

# P2O5 with oxides of the 3d metals (±5 kcal/mol)

| element | reaction | energy per formula unit of product (kcal/mol) | change in volume (%) |
| --- | --- | --- | --- |
| Mn | 3 MnO + P2O5 ⟶ Mn3P2O8 | -102 | 9.1 |
| Co | 3 CoO + P2O5 ⟶ Co3P2O8 | -88 | -5.2 |
| Ni | 3 NiO + P2O5 ⟶ Ni3P2O8 | -76 | 2.0 |
| Cu | 3 CuO + P2O5 ⟶ Cu3P2O8 | -68 | -2.2 |
| Zn | 3 ZnO + P2O5 ⟶ Zn3P2O8 | -77 | 10.5 |